Relaxed crystal structure (computed, ±3 kJ/mol per atom)

### Li9Co5Mn2O16
Space group Cm (No. 8), 64 atoms in the conventional cell
Cell: a = 18.952 Å, b = 2.819 Å, c = 9.763 Å, β = 94.51 °
Li ×2 at 0.1435 0.0000 0.1800
Li ×2 at 0.3676 0.5000 0.3088
Li ×2 at 0.1334 0.5000 0.4374
Li ×2 at 0.3675 0.0000 0.5609
Li ×2 at 0.1328 0.0000 0.6945
Li ×2 at 0.3665 0.5000 0.8102
Li ×2 at 0.1374 0.5000 0.9421
Li ×2 at 0.3549 0.0000 0.0658
Li ×2 at 0.2470 0.5000 0.1186
Mn ×2 at 0.4997 0.5000 0.0011
Mn ×2 at 0.0007 0.0000 0.5014
Co ×2 at 0.0005 0.5000 0.2512
Co ×2 at 0.2515 0.0000 0.3709
Co ×2 at 0.2501 0.5000 0.6243
Co ×2 at 0.4995 0.0000 0.7505
Co ×2 at 0.2495 0.0000 0.8774
O ×2 at 0.0538 0.5000 0.0921
O ×2 at 0.3098 0.0000 0.2326
O ×2 at 0.0540 0.0000 0.3445
O ×2 at 0.3050 0.5000 0.4682
O ×2 at 0.0556 0.5000 0.5939
O ×2 at 0.3049 0.0000 0.7131
O ×2 at 0.0523 0.0000 0.8414
O ×2 at 0.3065 0.5000 0.9573
O ×2 at 0.1947 0.5000 0.2928
O ×2 at 0.4461 0.0000 0.4104
O ×2 at 0.1956 0.0000 0.5341
O ×2 at 0.4456 0.5000 0.6577
O ×2 at 0.1956 0.5000 0.7795
O ×2 at 0.4455 0.0000 0.9087
O ×2 at 0.1897 0.0000 0.0191
O ×2 at 0.4473 0.5000 0.1594
Volume 260.0 Å³ per formula unit, formation energy -5674 kJ/mol